# Lowest-energy products of mixtures of solids, 0 K (computed)

CsBr + Co: no products of lower energy found

Sb2S3 + 2 Tm = 2 Sb + Tm2S3
Formation energies (kJ/mol): Sb2S3 −147; Tm 0; Sb 0; Tm2S3 −1141.
ΔE = 2×(0) + 1×(−1141) − 1×(−147) − 2×(0) = −994 ± 20 kJ/mol

ScF3 + Ir: no products of lower energy found


TbF3 + Ho -> Tb + HoF3   -0.05 ± 0.1 eV
Rb2O + Be -> 2 Rb + BeO   -2.97 ± 0.08 eV
Sm2Se3 + MgSe: no products of lower energy found
RuF4 + CuF2: no products of lower energy found
ZrS2 + MgS: no products of lower energy found
ThS2 + ZnS: no products of lower energy found